## Crystal structures of ZnP4O11 (computed, ±10 kJ/mol)

a) P2_1/c, 203.9 Å³ per formula unit, relative energy 0.0 kJ/mol; a = 5.287 Å, b = 22.204 Å, c = 7.393 Å, β = 109.9 °
   Zn: 6 O at 2.04–2.12 Å
   P: 4 O at 1.45–1.63 Å
   O: 1 to 2 P at 1.45–1.63 Å, 0 to 1 Zn at 2.04–2.12 Å
b) P-1, 195.1 Å³ per formula unit, relative energy 3.0 kJ/mol; a = 9.086 Å, b = 9.148 Å, c = 10.551 Å, α = 109.1 °, β = 108.2 °, γ = 90.9 °
   Zn: 6 O at 1.99–2.23 Å
   P: 4 O at 1.45–1.63 Å
   O: 1 to 2 P at 1.45–1.63 Å, 0 to 1 Zn at 1.99–2.23 Å

---

## Crystal structures of ZnPb2N2 (±0.8 kcal/mol)

a) Pmmn, 118.6 Å³ per formula unit, energy above the lowest 4.8 kcal/mol; a = 3.532 Å, b = 10.858 Å, c = 6.185 Å; origin choice 2
   Zn (0.250, 0.750, 0.667): 2 N at 1.82 Å
   Pb (0.250, 0.535, 0.263): 3 N at 2.28–2.33 Å
   N (0.250, 0.917, 0.630): 1 Zn at 1.82 Å, 3 Pb at 2.28–2.33 Å
b) P-3m1, 101.1 Å³ per formula unit, energy above the lowest 0.0 kcal/mol; a = 3.565 Å, c = 9.184 Å
   Zn (0.000, 0.000, 0.500): 2 N at 1.83 Å
   Pb (0.333, 0.667, 0.183): 3 N at 2.32 Å
   N (0.000, 0.000, 0.699): 1 Zn at 1.83 Å, 3 Pb at 2.32 Å

---

## Crystal structures of ZnPb3 (±0.6 kcal/mol)

1) P6_3/mmc, 106.8 Å³ per formula unit, energy above the lowest 0.2 kcal/mol
   Zn: 6 Pb at 3.33 Å
   Pb: 8 Pb at 3.29–3.43 Å, 2 Zn at 3.33 Å
2) Fm-3m, 107.6 Å³ per formula unit, energy above the lowest 1.2 kcal/mol
   Zn: 8 Pb at 3.27 Å
   Pb: 4 Pb at 3.27 Å, 4 Zn at 3.27 Å
   Pb: 8 Pb at 3.27 Å
3) I4/mmm, 107.3 Å³ per formula unit, energy above the lowest 0.0 kcal/mol
   Pb: 8 Pb at 3.36 Å
   Pb: 8 Pb at 3.36 Å

---

## Crystal structures of ZnPbVO5 (±7 meV/atom)

1) Pmn2_1, 124.2 Å³ per formula unit, relative energy 107 meV/atom; a = 6.173 Å, b = 5.885 Å, c = 13.675 Å
   V: 5 O at 1.64–2.00 Å
   Zn: 4 O at 1.87–2.08 Å
   Pb: 6 O at 2.17–3.09 Å
   O: 0 to 2 Zn at 1.87–2.08 Å, 0 to 2 Pb at 2.17–3.09 Å, 0 to 2 V at 1.64–2.00 Å
2) P2_12_12_1, 109.0 Å³ per formula unit, relative energy 76 meV/atom; a = 6.012 Å, b = 8.051 Å, c = 9.007 Å
   V: 4 O at 1.68–1.75 Å
   Zn: 6 O at 1.97–2.17 Å
   Pb: 4 O at 2.13–2.33 Å
   O: 0 to 1 V at 1.68–1.75 Å, 0 to 2 Zn at 1.97–2.17 Å, 0 to 1 Pb at 2.13–2.33 Å
3) P2_1, 113.4 Å³ per formula unit, relative energy 0 meV/atom; a = 6.008 Å, b = 8.415 Å, c = 8.972 Å, β = 90.2 °
   V: 4 O at 1.68–1.80 Å
   Zn: 5 to 6 O at 1.89–2.35 Å
   Pb: 5 O at 2.01–3.08 Å
   O: 0 to 1 V at 1.68–1.80 Å, 0 to 2 Zn at 1.89–2.35 Å, 0 to 2 Pb at 2.01–3.08 Å

---

## Crystal structures of ZnSO4

a) Pnma, 67.5 Å³ per formula unit, relative energy 0 meV/atom; a = 8.573 Å, b = 6.651 Å, c = 4.736 Å
   Zn (0.000, 0.000, 0.000): 6 O at 1.97–2.26 Å
   S (0.821, 0.250, 0.474): 4 O at 1.46–1.50 Å
   O (0.125, 0.933, 0.663): 1 S at 1.46 Å, 1 Zn at 1.97 Å
   O (0.373, 0.250, 0.729): 1 S at 1.48 Å, 2 Zn at 2.26 Å
   O (0.147, 0.250, 0.044): 1 S at 1.50 Å, 2 Zn at 2.10 Å
b) I-4, 88.6 Å³ per formula unit, relative energy 23 meV/atom; a = 4.865 Å, c = 7.485 Å
   Zn (0.000, 0.500, 0.750): 4 O at 1.94 Å
   S (0.500, 0.500, 0.000): 4 O at 1.47 Å
   O (0.699, 0.350, 0.889): 1 S at 1.47 Å, 1 Zn at 1.94 Å

---

## Crystal structures of ZnSO5

a) P-1, 97.3 Å³ per formula unit, energy above the lowest 15 meV/atom; a = 7.437 Å, b = 7.528 Å, c = 8.095 Å, α = 65.8 °, β = 70.3 °, γ = 83.0 °
   Zn: 4 O at 1.94–2.10 Å
   S: 3 O at 1.50–1.57 Å
   O: 0 to 1 S at 1.50–1.57 Å, 0 to 2 Zn at 1.94–2.10 Å, 0 to 1 O at 1.20 Å

b) C2/c, 87.6 Å³ per formula unit, energy above the lowest 0 meV/atom; a = 7.216 Å, b = 6.731 Å, c = 7.491 Å, β = 105.6 °
   Zn: 4 O at 2.00 Å
   S: 4 O at 1.47 Å
   O: 0 to 1 S at 1.47 Å, 0 to 1 Zn at 2.00 Å